# Crystal structure (calculated, ±5 kJ/mol per atom)

MgNi2
Space group Fd-3m (No. 227), 24 atoms in the conventional cell, origin choice 2
Cell: a = 6.790 Å
Mg ×8 at 0.6250 0.6250 0.1250
Ni ×16 at 0.5000 0.0000 0.0000
Volume 39.1 Å³ per formula unit, formation energy -50 kJ/mol
Same arrangement of atoms: HoPt2, PuNi2, CaAl2, UOs2